# Crystal structure (calculated, ±0.03 eV/atom)

K2Ca2MgS4O18
Space group P-1 (No. 2), 27 atoms in the conventional cell
Cell: a = 6.641 Å, b = 6.684 Å, c = 8.902 Å, α = 99.76 °, β = 105.34 °, γ = 111.05 °
K ×2 at 0.2134 0.4805 0.4299; neighbours 11 O at 2.74–3.03 Å
Ca ×2 at 0.6214 0.8384 0.2337; neighbours 8 O at 2.37–2.81 Å
Mg ×1 at 0.0000 0.0000 0.0000; neighbours 6 O at 2.01–2.19 Å
S ×2 at 0.4445 0.6934 0.8479; neighbours 4 O at 1.46–1.49 Å
S ×2 at 0.8325 0.0639 0.6519; neighbours 4 O at 1.46–1.51 Å
O ×2 at 0.5033 0.5377 0.7487; neighbours 1 S at 1.48 Å, 1 Ca at 2.40 Å, 2 K at 2.79–2.85 Å
O ×2 at 0.3044 0.7752 0.7400; neighbours 1 S at 1.47 Å, 1 Ca at 2.41 Å, 2 K at 2.88–3.03 Å
O ×2 at 0.6618 0.8870 0.9627; neighbours 1 S at 1.49 Å, 1 Mg at 2.01 Å, 1 Ca at 2.56 Å
O ×2 at 0.3276 0.5865 0.9502; neighbours 1 S at 1.46 Å, 1 Ca at 2.57 Å
O ×2 at 0.9930 0.2203 0.5954; neighbours 1 S at 1.46 Å, 2 K at 2.74–2.81 Å, 1 Ca at 2.81 Å
O ×2 at 0.6574 0.8690 0.5158; neighbours 1 S at 1.47 Å, 1 Ca at 2.42 Å, 2 K at 2.83–2.94 Å
O ×2 at 0.9740 0.9821 0.7666; neighbours 1 S at 1.51 Å, 1 Mg at 2.02 Å, 1 Ca at 2.52 Å, 1 K at 2.90 Å
O ×2 at 0.7293 0.1766 0.7414; neighbours 1 S at 1.46 Å, 1 Ca at 2.37 Å, 1 K at 2.93 Å
O ×2 at 0.0374 0.3455 0.0681; neighbours 1 Mg at 2.19 Å, 1 K at 2.97 Å
Volume 339.9 Å³ per formula unit, formation energy -1.970 eV/atom